Reactions of Ag2S with sulfides of the alkali metals (computed, ±0.14 eV)

element,reaction,energy per formula unit of product (eV),change in volume (%)
Na,Na2S + 3 Ag2S = 2 NaAg3S2,-0.29,-5.4
K,K2S + 3 Ag2S = 2 KAg3S2,-0.47,-1.3
Rb,Rb2S + 3 Ag2S = 2 RbAg3S2,-0.62,-5.4
Cs,Cs2S + 3 Ag2S = 2 CsAg3S2,-0.72,-3.4